## Mixtures of solids and their lowest-energy products at 0 K (computed, machine-learned potential)

LiBr + TbBr3: no products of lower energy found

La2S3 + PtS2 -> 2 LaS2 + PtS
Formation energies (eV): La2S3 -12.45; PtS2 -1.11; LaS2 -6.44; PtS -0.82.
ΔE = 2×(-6.44) + 1×(-0.82) − 1×(-12.45) − 1×(-1.11) = -0.14 ± 0.18 eV

TmI3 + HoI3: no products of lower energy found
Ta3N5 + GdN: no products of lower energy found
BeF2 + PuF4: no products of lower energy found
TcS2 + Sb2S3: no products of lower energy found

Ta3N5 + 5 Dy → 3 Ta + 5 DyN
Formation energies (kcal/mol): Ta3N5 -194.0; Dy 0.0; Ta 0.0; DyN -86.2.
ΔE = 3×(0.0) + 5×(-86.2) − 1×(-194.0) − 5×(0.0) ≈ -237 ± 30 kcal/mol

AsF3 + ErF3: no products of lower energy found

2 ZnO + Na2O -> Na2Zn2O3   -35 ± 11 kJ/mol
8 VF5 + 10 Ce -> 3 V + 10 CeF3 + 5 VF2   -9292 ± 80 kJ/mol
Lu2S3 + 2 Dy -> Lu + 2 DyS + LuS   -160 ± 20 kJ/mol
HgI2 + TaI5: no products of lower energy found
PbCl2 + PtCl2: no products of lower energy found
Yb2S3 + Dy2S3 -> 2 YbDyS3   -8 ± 20 kJ/mol
DyF3 + WF6: no products of lower energy found
YbCl3 + LuCl3: no products of lower energy found
ErF3 + Xe: no products of lower energy found
LaF3 + Mn: no products of lower energy found

3 PdBr2 + 2 Lu ⟶ 3 Pd + 2 LuBr3
Formation energies (kJ/mol): PdBr2 -112; Lu 0; Pd 0; LuBr3 -768.
ΔE = 3×(0) + 2×(-768) − 3×(-112) − 2×(0) = -1200 ± 20 kJ/mol

Sb2Se3 + 2 Rb2Se ⟶ Rb3SbSe3 + RbSbSe2
Formation energies (kJ/mol): Sb2Se3 -134.2; Rb2Se -361.6; Rb3SbSe3 -748.8; RbSbSe2 -304.3.
ΔE = 1×(-748.8) + 1×(-304.3) − 1×(-134.2) − 2×(-361.6) ≈ -196 ± 30 kJ/mol

PdF2 + AlF3: no products of lower energy found

ScBr3 + CdBr2: no products of lower energy found

Hg2I2 + NiI2: no products of lower energy found

Rh2O3 + ZrO2: no products of lower energy found

CdBr2 + SnBr2: no products of lower energy found

LaBr3 + 3 K ⟶ La + 3 KBr
Formation energies (kJ/mol): LaBr3 -885; K 0; La 0; KBr -387.
ΔE = 1×(0) + 3×(-387) − 1×(-885) − 3×(0) = -276 ± 13 kJ/mol

PrBr3 + LuBr3: no products of lower energy found

La2Te3 + Gd -> GdTe + 2 LaTe
Formation energies (kcal/mol): La2Te3 -210.9; Gd 0.0; GdTe -72.5; LaTe -82.0.
ΔE = 1×(-72.5) + 2×(-82.0) − 1×(-210.9) − 1×(0.0) ≈ -26 ± 5 kcal/mol

OsTe2 + CdTe: no products of lower energy found

3 PtF4 + 4 Ho -> 3 Pt + 4 HoF3
Formation energies (kcal/mol): PtF4 -144.5; Ho 0.0; Pt 0.0; HoF3 -407.1.
ΔE = 3×(0.0) + 4×(-407.1) − 3×(-144.5) − 4×(0.0) ≈ -1195 ± 9 kcal/mol

SnI2 + TbI3: no products of lower energy found

PmI3 + Tl: no products of lower energy found